# Relaxed crystal structures (computed, ±0.9 kcal/mol per atom)

Y5U2O12
Space group P1 (No. 1), 76 atoms in the conventional cell
Cell: a = 6.534 Å, b = 6.537 Å, c = 25.473 Å, α = 92.78 °, β = 92.82 °, γ = 99.16 °
Y: neighbours 7 O at 2.20–2.69 Å
U: neighbours 6 to 7 O at 2.13–2.63 Å
O: neighbours 0 to 2 U at 2.13–2.63 Å, 2 to 4 Y at 2.20–2.69 Å
Volume 267.8 Å³ per formula unit, formation energy -1718 kcal/mol

YUO4
Space group P4/mmm (No. 123), 6 atoms in the conventional cell
Cell: a = 3.749 Å, c = 5.324 Å
Y ×1 at 0.0000 0.0000 0.5000; neighbours 8 O at 2.33 Å
U ×1 at 0.5000 0.5000 0.0000; neighbours 8 O at 2.27 Å
O ×4 at 0.0000 0.5000 0.7610; neighbours 2 U at 2.27 Å, 2 Y at 2.33 Å
Volume 74.8 Å³ per formula unit, formation energy -532 kcal/mol
Same arrangement of atoms: PrPaO4, NaYbF4, CaTiF4, NaYF4

ZrU4O10
Space group P1 (No. 1), 30 atoms in the conventional cell
Cell: a = 3.804 Å, b = 6.573 Å, c = 15.619 Å, α = 93.86 °, β = 96.99 °, γ = 90.00 °
Zr ×1 at 0.1964 0.3992 0.3981; neighbours 8 O at 2.22–2.30 Å
Zr ×1 at 0.0002 0.0008 0.0016; neighbours 8 O at 2.22–2.29 Å
U ×1 at 0.5999 0.2000 0.1999; neighbours 8 O at 2.31–2.35 Å
U ×1 at 0.0999 0.7000 0.1999; neighbours 8 O at 2.33–2.36 Å
U ×1 at 0.2987 0.1016 0.5975; neighbours 8 O at 2.33–2.37 Å
U ×1 at 0.9011 0.2983 0.8022; neighbours 8 O at 2.33–2.37 Å
U ×1 at 0.6993 0.9002 0.3988; neighbours 8 O at 2.29–2.37 Å
U ×1 at 0.7981 0.5983 0.5962; neighbours 8 O at 2.32–2.40 Å
U ×1 at 0.4017 0.8016 0.8035; neighbours 8 O at 2.32–2.40 Å
U ×1 at 0.5005 0.4997 0.0010; neighbours 8 O at 2.29–2.37 Å
O ×1 at 0.0724 0.0268 0.1449; neighbours 1 Zr at 2.22 Å, 3 U at 2.35–2.36 Å
O ×1 at 0.5240 0.1636 0.0479; neighbours 2 Zr at 2.27 Å, 2 U at 2.35–2.37 Å
O ×1 at 0.6763 0.2363 0.3519; neighbours 2 Zr at 2.26–2.28 Å, 2 U at 2.35–2.37 Å
O ×1 at 0.0239 0.6864 0.0479; neighbours 1 Zr at 2.23 Å, 3 U at 2.35 Å
O ×1 at 0.2221 0.0861 0.4446; neighbours 1 Zr at 2.23 Å, 3 U at 2.34–2.37 Å
O ×1 at 0.1274 0.3731 0.2549; neighbours 1 Zr at 2.22 Å, 3 U at 2.35–2.36 Å
O ×1 at 0.5751 0.5240 0.1502; neighbours 4 U at 2.31–2.33 Å
O ×1 at 0.2707 0.4249 0.5416; neighbours 1 Zr at 2.22 Å, 3 U at 2.35 Å
O ×1 at 0.6247 0.8759 0.2496; neighbours 4 U at 2.31–2.33 Å
O ×1 at 0.8244 0.2756 0.6488; neighbours 4 U at 2.32–2.37 Å
O ×1 at 0.3755 0.1244 0.7510; neighbours 4 U at 2.32–2.37 Å
O ×1 at 0.7232 0.5645 0.4454; neighbours 2 Zr at 2.28–2.30 Å, 2 U at 2.33–2.37 Å
O ×1 at 0.1759 0.7135 0.3518; neighbours 1 Zr at 2.23 Å, 3 U at 2.35 Å
O ×1 at 0.8758 0.6257 0.7516; neighbours 4 U at 2.34–2.40 Å
O ×1 at 0.9776 0.3138 0.9552; neighbours 1 Zr at 2.23 Å, 3 U at 2.34–2.37 Å
O ×1 at 0.7733 0.9256 0.5469; neighbours 4 U at 2.29–2.33 Å
O ×1 at 0.4264 0.4743 0.8529; neighbours 4 U at 2.29–2.33 Å
O ×1 at 0.3240 0.7743 0.6481; neighbours 4 U at 2.34–2.40 Å
O ×1 at 0.9291 0.9751 0.8581; neighbours 1 Zr at 2.22 Å, 3 U at 2.35 Å
O ×1 at 0.4773 0.8355 0.9544; neighbours 2 Zr at 2.28 Å, 2 U at 2.33–2.37 Å
Volume 193.4 Å³ per formula unit, formation energy -1291 kcal/mol

ZrU4O10
Space group C2/m (No. 12), 60 atoms in the conventional cell
Cell: a = 30.996 Å, b = 3.804 Å, c = 6.574 Å, β = 93.90 °
Zr ×4 at 0.5991 0.0000 0.6991; neighbours 8 O at 2.22–2.29 Å
U ×2 at 0.5000 0.5000 0.5000; neighbours 8 O at 2.31–2.35 Å
U ×2 at 0.5000 0.0000 0.0000; neighbours 8 O at 2.33–2.37 Å
U ×4 at 0.6989 0.0000 0.4016; neighbours 8 O at 2.33–2.37 Å
U ×4 at 0.5995 0.5000 0.2002; neighbours 8 O at 2.29–2.37 Å
U ×4 at 0.6982 0.5000 0.8983; neighbours 8 O at 2.32–2.40 Å
O ×4 at 0.9725 0.5000 0.3269; neighbours 1 Zr at 2.22 Å, 3 U at 2.35–2.37 Å
O ×4 at 0.9240 0.0000 0.4638; neighbours 2 Zr at 2.27 Å, 2 U at 2.35–2.37 Å
O ×4 at 0.9240 0.5000 0.9865; neighbours 1 Zr at 2.23 Å, 3 U at 2.35 Å
O ×4 at 0.6224 0.0000 0.3861; neighbours 1 Zr at 2.23 Å, 3 U at 2.34–2.37 Å
O ×4 at 0.9752 0.0000 0.8240; neighbours 4 U at 2.31–2.33 Å
O ×4 at 0.6709 0.0000 0.7249; neighbours 1 Zr at 2.22 Å, 3 U at 2.35 Å
O ×4 at 0.7245 0.5000 0.5756; neighbours 4 U at 2.32–2.37 Å
O ×4 at 0.6228 0.5000 0.8644; neighbours 2 Zr at 2.29 Å, 2 U at 2.33–2.37 Å
O ×4 at 0.7759 0.5000 0.9258; neighbours 4 U at 2.34–2.40 Å
O ×4 at 0.6736 0.5000 0.2256; neighbours 4 U at 2.29–2.33 Å
Volume 193.3 Å³ per formula unit, formation energy -1291 kcal/mol

ZrU4O10
Space group R-3m (No. 166), 45 atoms in the conventional cell
Cell: a = 3.806 Å, c = 46.250 Å
Zr ×3 at 0.0000 0.0000 0.0000; neighbours 8 O at 2.13–2.29 Å
U ×6 at 0.6667 0.3333 0.7303; neighbours 8 O at 2.31–2.38 Å
U ×6 at 0.0000 0.0000 0.7990; neighbours 8 O at 2.34–2.39 Å
O ×6 at 0.0000 0.0000 0.9539; neighbours 1 Zr at 2.13 Å, 3 U at 2.34 Å
O ×6 at 0.3333 0.6667 0.8163; neighbours 4 U at 2.34–2.38 Å
O ×6 at 0.6667 0.3333 0.8849; neighbours 4 U at 2.34–2.38 Å
O ×6 at 0.6667 0.3333 0.6802; neighbours 3 Zr at 2.29 Å, 1 U at 2.31 Å
O ×6 at 0.0000 0.0000 0.7474; neighbours 4 U at 2.34–2.39 Å
Volume 193.4 Å³ per formula unit, formation energy -1294 kcal/mol
Same arrangement of atoms: CeU4O10, Ce4SnO10, Ce4ZrO10, CePr4O10

VO2
Space group R-3 (No. 148), 36 atoms in the conventional cell
Cell: a = 5.016 Å, c = 20.982 Å
V ×6 at 0.6667 0.3333 0.2512; neighbours 4 O at 1.58–1.80 Å
V ×6 at 0.3333 0.6667 0.3338; neighbours 6 O at 2.00 Å
O ×18 at 0.3308 0.9958 0.2807; neighbours 3 V at 1.80–2.00 Å
O ×6 at 0.6667 0.3333 0.4909; neighbours 1 V at 1.58 Å
Volume 38.1 Å³ per formula unit, formation energy -164 kcal/mol

V5O12
Space group C2 (No. 5), 34 atoms in the conventional cell
Cell: a = 9.974 Å, b = 8.602 Å, c = 5.858 Å, β = 110.78 °
V ×4 at 0.7847 0.4080 0.9957; neighbours 4 O at 1.59–1.79 Å
V ×4 at 0.8018 0.5883 0.5213; neighbours 4 O at 1.66–1.77 Å
V ×2 at 0.0000 0.9270 0.5000; neighbours 6 O at 1.81–1.99 Å
O ×4 at 0.6002 0.4199 0.8259; neighbours 2 V at 1.76–1.81 Å
O ×4 at 0.8236 0.2281 0.0201; neighbours 1 V at 1.59 Å
O ×4 at 0.6248 0.5937 0.4502; neighbours 2 V at 1.66–1.99 Å
O ×4 at 0.8711 0.4934 0.8070; neighbours 2 V at 1.77–1.78 Å
O ×4 at 0.8456 0.4848 0.2985; neighbours 2 V at 1.76–1.79 Å
O ×4 at 0.8666 0.7694 0.5446; neighbours 2 V at 1.67–1.98 Å
Volume 234.9 Å³ per formula unit, formation energy -892 kcal/mol

V2O5
Space group P1 (No. 1), 105 atoms in the conventional cell
Cell: a = 12.224 Å, b = 12.280 Å, c = 12.505 Å, α = 76.45 °, β = 83.90 °, γ = 78.42 °
V: neighbours 4 to 6 O at 1.57–2.72 Å, 0 to 2 V at 2.66–2.82 Å
O: neighbours 1 to 3 V at 1.57–2.72 Å, 0 to 1 O at 1.44 Å
Volume 119.0 Å³ per formula unit, formation energy -352 kcal/mol